Relaxed crystal structures (calculated, ±3 kJ/mol per atom)

### Na2Zr8Si5S7O48
Space group P1 (No. 1), 210 atoms in the conventional cell
Cell: a = 8.902 Å, b = 15.409 Å, c = 22.885 Å, α = 89.91 °, β = 89.93 °, γ = 89.93 °
Na: neighbours 5 to 6 O at 2.26–2.99 Å
Zr: neighbours 6 O at 1.87–2.34 Å
Si: neighbours 4 O at 1.58–1.66 Å
S: neighbours 4 O at 1.44–1.50 Å
O: neighbours 0 to 1 Si at 1.58–1.66 Å, 1 Zr at 1.87–2.34 Å, 0 to 1 S at 1.44–1.50 Å, 0 to 1 Na at 2.26–2.99 Å
Volume 1046.4 Å³ per formula unit, formation energy -18021 kJ/mol

---

### Na2SnS6O21
Space group P-3 (No. 147), 180 atoms in the conventional cell
Cell: a = 15.326 Å, c = 12.843 Å
Na ×6 at 0.6595 0.9691 0.0504; neighbours 6 O at 2.27–2.41 Å
Na ×6 at 0.6740 0.0258 0.4593; neighbours 6 O at 2.29–2.39 Å
Sn ×2 at 0.6667 0.3333 0.7705; neighbours 6 O at 2.03 Å
Sn ×2 at 0.0000 0.0000 0.7407; neighbours 6 O at 2.02 Å
Sn ×2 at 0.6667 0.3333 0.2584; neighbours 6 O at 2.03 Å
S ×6 at 0.7722 0.2225 0.1361; neighbours 4 O at 1.42–1.63 Å
S ×6 at 0.8227 0.2749 0.3476; neighbours 4 O at 1.41–1.62 Å
S ×6 at 0.8840 0.1087 0.6310; neighbours 4 O at 1.42–1.63 Å
S ×6 at 0.8428 0.0502 0.8438; neighbours 4 O at 1.41–1.62 Å
S ×6 at 0.8805 0.4596 0.6454; neighbours 4 O at 1.41–1.63 Å
S ×6 at 0.8834 0.4703 0.8641; neighbours 4 O at 1.41–1.62 Å
O ×6 at 0.6844 0.2351 0.1667; neighbours 1 S at 1.50 Å, 1 Sn at 2.03 Å
O ×6 at 0.8550 0.2838 0.2266; neighbours 2 S at 1.62 Å
O ×6 at 0.7777 0.3426 0.3517; neighbours 1 S at 1.51 Å, 1 Sn at 2.03 Å
O ×6 at 0.7498 0.1727 0.3663; neighbours 1 S at 1.42 Å, 1 Na at 2.29 Å
O ×6 at 0.7454 0.1198 0.1431; neighbours 1 S at 1.42 Å, 1 Na at 2.33 Å
O ×6 at 0.8059 0.0488 0.7256; neighbours 2 S at 1.62 Å
O ×6 at 0.9693 0.0887 0.6494; neighbours 1 S at 1.50 Å, 1 Sn at 2.02 Å
O ×6 at 0.8875 0.9827 0.8359; neighbours 1 S at 1.50 Å, 1 Sn at 2.02 Å
O ×6 at 0.8210 0.2776 0.0452; neighbours 1 S at 1.42 Å, 1 Na at 2.41 Å
O ×6 at 0.9025 0.3889 0.8573; neighbours 1 S at 1.42 Å, 1 Na at 2.27 Å
O ×6 at 0.9130 0.5261 0.7522; neighbours 2 S at 1.62 Å
O ×6 at 0.8270 0.0575 0.5418; neighbours 1 S at 1.42 Å, 1 Na at 2.39 Å
O ×6 at 0.9176 0.2126 0.6433; neighbours 1 S at 1.42 Å, 1 Na at 2.35 Å
O ×6 at 0.9152 0.3201 0.4018; neighbours 1 S at 1.41 Å, 1 Na at 2.34 Å
O ×6 at 0.7847 0.3653 0.6741; neighbours 1 S at 1.50 Å, 1 Sn at 2.04 Å
O ×6 at 0.7725 0.4354 0.8685; neighbours 1 S at 1.51 Å, 1 Sn at 2.03 Å
O ×6 at 0.7522 0.0006 0.9008; neighbours 1 S at 1.41 Å, 1 Na at 2.29 Å
O ×6 at 0.9162 0.1510 0.8687; neighbours 1 S at 1.42 Å, 1 Na at 2.38 Å
O ×6 at 0.9572 0.4366 0.6233; neighbours 1 S at 1.41 Å, 1 Na at 2.30 Å
O ×6 at 0.8633 0.5207 0.5750; neighbours 1 S at 1.42 Å, 1 Na at 2.36 Å
O ×6 at 0.9357 0.5475 0.9378; neighbours 1 S at 1.41 Å, 1 Na at 2.41 Å
Volume 435.4 Å³ per formula unit, formation energy -4610 kJ/mol